Crystal structure (calculated, from a machine-learned potential, ±5 kJ/mol per atom)

### Mg6MnSn
Space group Amm2 (No. 38), 16 atoms in the conventional cell
Cell: a = 5.069 Å, b = 6.226 Å, c = 10.854 Å
Mg ×4 at 0.0000 0.2487 0.4167; neighbours 8 Mg at 3.10–3.13 Å, 2 Mn at 3.11–3.15 Å, 2 Sn at 3.12 Å
Mg ×4 at 0.5000 0.7574 0.0831; neighbours 8 Mg at 3.02–3.21 Å, 2 Mn at 3.09 Å, 2 Sn at 3.14 Å
Mg ×2 at 0.5000 0.0000 0.3297; neighbours 10 Mg at 3.07–3.18 Å, 2 Mn at 3.08 Å
Mg ×2 at 0.5000 0.5000 0.3347; neighbours 10 Mg at 3.09–3.17 Å, 2 Sn at 3.12 Å
Mn ×2 at 0.0000 0.0000 0.1683; neighbours 10 Mg at 3.08–3.15 Å, 2 Sn at 3.11 Å
Sn ×2 at 0.0000 0.5000 0.1677; neighbours 2 Mn at 3.11 Å, 10 Mg at 3.12–3.14 Å
Volume 171.3 Å³ per formula unit, formation energy -4 kJ/mol

Crystal structures

### LiMn7O14
Space group C2/c (No. 15), 176 atoms in the conventional cell
Cell: a = 18.189 Å, b = 8.055 Å, c = 12.715 Å, β = 98.04 °
Li ×8 at 0.8568 0.1241 0.3207; neighbours 4 O at 1.89–1.94 Å
Mn ×8 at 0.8904 0.7472 0.4296; neighbours 6 O at 1.89–1.92 Å, 1 Mn at 2.82 Å
Mn ×8 at 0.7870 0.4980 0.3563; neighbours 6 O at 1.88–1.93 Å, 1 Mn at 2.82 Å
Mn ×8 at 0.6776 0.2463 0.2860; neighbours 6 O at 1.89–1.94 Å
Mn ×8 at 0.5377 0.7504 0.3589; neighbours 6 O at 1.88–1.95 Å
Mn ×8 at 0.8549 0.9973 0.5705; neighbours 6 O at 1.88–1.93 Å
Mn ×8 at 0.9296 0.5009 0.2864; neighbours 6 O at 1.90–1.92 Å
Mn ×4 at 0.7500 0.2500 0.5000; neighbours 6 O at 1.90 Å
Mn ×4 at 0.5000 0.5000 0.5000; neighbours 6 O at 1.94–2.10 Å
O ×8 at 0.9193 0.7361 0.2901; neighbours 3 Mn at 1.89–1.92 Å
O ×8 at 0.8879 0.5107 0.4163; neighbours 3 Mn at 1.89–1.91 Å
O ×8 at 0.7925 0.7308 0.3516; neighbours 3 Mn at 1.88–1.92 Å
O ×8 at 0.7779 0.2590 0.3605; neighbours 3 Mn at 1.91–1.94 Å, 1 Li at 1.92 Å
O ×8 at 0.6836 0.4852 0.2958; neighbours 1 Li at 1.92 Å, 3 Mn at 1.93 Å
O ×8 at 0.8873 0.9814 0.4370; neighbours 3 Mn at 1.88–2.10 Å, 1 Li at 1.89 Å
O ×8 at 0.6518 0.2660 0.4258; neighbours 3 Mn at 1.90 Å
O ×8 at 0.7479 0.4853 0.4866; neighbours 3 Mn at 1.90–1.91 Å
O ×8 at 0.8637 0.7604 0.5695; neighbours 3 Mn at 1.90–1.92 Å
O ×8 at 0.5315 0.9875 0.3444; neighbours 3 Mn at 1.90–1.92 Å
O ×8 at 0.5434 0.5164 0.3693; neighbours 3 Mn at 1.89–1.94 Å
O ×8 at 0.5117 0.7397 0.4966; neighbours 3 Mn at 1.88–1.94 Å
O ×8 at 0.8268 0.4882 0.7253; neighbours 3 Mn at 1.89–1.92 Å
O ×8 at 0.5632 0.2372 0.7159; neighbours 3 Mn at 1.92–1.95 Å, 1 Li at 1.94 Å
Volume 230.6 Å³ per formula unit, formation energy -3957 kJ/mol

### Li9Fe4Si4O20
Space group P1 (No. 1), 37 atoms in the conventional cell
Cell: a = 4.931 Å, b = 5.461 Å, c = 15.698 Å, α = 89.05 °, β = 89.84 °, γ = 89.97 °
Li ×1 at 0.0054 0.3800 0.6008; neighbours 4 O at 1.89–2.06 Å
Li ×1 at 0.0152 0.8509 0.9063; neighbours 4 O at 1.88–2.11 Å
Li ×1 at 0.0028 0.7927 0.3046; neighbours 4 O at 1.87–1.98 Å
Li ×1 at 0.0103 0.3443 0.9954; neighbours 4 O at 1.91–1.99 Å
Li ×1 at 0.4966 0.6497 0.4086; neighbours 4 O at 1.84–2.15 Å
Li ×1 at 0.4827 0.1544 0.0890; neighbours 4 O at 1.92–2.06 Å
Li ×1 at 0.4887 0.2056 0.6973; neighbours 4 O at 1.94–2.02 Å
Li ×1 at 0.5044 0.6635 0.9905; neighbours 4 O at 1.81–2.17 Å
Li ×1 at 0.4749 0.1743 0.5106; neighbours 4 O at 1.89–2.08 Å
Fe ×1 at 0.9992 0.8563 0.7007; neighbours 4 O at 1.80–1.84 Å
Fe ×1 at 0.9993 0.3516 0.8029; neighbours 4 O at 1.81–1.88 Å
Fe ×1 at 0.5058 0.6368 0.2008; neighbours 4 O at 1.82–1.91 Å
Fe ×1 at 0.5006 0.1299 0.3024; neighbours 4 O at 1.84–1.90 Å
Si ×1 at 0.0087 0.8053 0.0994; neighbours 4 O at 1.59–1.67 Å
Si ×1 at 0.9937 0.3001 0.3961; neighbours 4 O at 1.59–1.65 Å
Si ×1 at 0.4937 0.6936 0.5944; neighbours 4 O at 1.59–1.67 Å
Si ×1 at 0.4888 0.1732 0.9054; neighbours 4 O at 1.58–1.68 Å
O ×1 at 0.9433 0.6798 0.7970; neighbours 2 Fe at 1.80 Å, 1 Li at 2.00 Å
O ×1 at 0.8959 0.1797 0.7077; neighbours 2 Fe at 1.84 Å, 2 Li at 2.02–2.06 Å
O ×1 at 0.8634 0.5640 0.3828; neighbours 1 Si at 1.59 Å, 2 Li at 1.87–1.91 Å
O ×1 at 0.8904 0.0873 0.0788; neighbours 1 Si at 1.67 Å, 2 Li at 1.99–2.05 Å
O ×1 at 0.8958 0.6833 0.0152; neighbours 1 Si at 1.59 Å, 3 Li at 1.96–2.01 Å
O ×1 at 0.8734 0.2575 0.4933; neighbours 1 Si at 1.65 Å, 2 Li at 1.94–2.03 Å
O ×1 at 0.8789 0.7101 0.1885; neighbours 1 Si at 1.61 Å, 1 Fe at 1.89 Å, 1 Li at 1.98 Å
O ×1 at 0.8717 0.1050 0.3302; neighbours 1 Si at 1.61 Å, 1 Li at 1.87 Å, 1 Fe at 1.89 Å
O ×1 at 0.8231 0.6884 0.6186; neighbours 1 Si at 1.67 Å, 1 Fe at 1.82 Å, 1 Li at 1.93 Å
O ×1 at 0.8274 0.1977 0.8964; neighbours 1 Si at 1.68 Å, 1 Fe at 1.88 Å, 2 Li at 1.98–2.11 Å
O ×1 at 0.4532 0.3072 0.2032; neighbours 2 Fe at 1.82–1.84 Å, 1 Li at 1.99 Å
O ×1 at 0.3933 0.8076 0.2948; neighbours 2 Fe at 1.84 Å, 2 Li at 1.93–2.04 Å
O ×1 at 0.3865 0.4145 0.6018; neighbours 1 Si at 1.62 Å, 3 Li at 1.89–2.01 Å
O ×1 at 0.3915 0.8984 0.9159; neighbours 1 Si at 1.58 Å, 2 Li at 1.81–1.88 Å
O ×1 at 0.4508 0.8302 0.5053; neighbours 1 Si at 1.59 Å, 2 Li at 1.84–1.89 Å
O ×1 at 0.3961 0.3334 0.9864; neighbours 1 Si at 1.62 Å, 3 Li at 1.88–1.92 Å
O ×1 at 0.3593 0.8683 0.6699; neighbours 1 Si at 1.67 Å, 1 Fe at 1.84 Å, 1 Li at 2.00 Å
O ×1 at 0.3676 0.2905 0.8148; neighbours 1 Si at 1.66 Å, 1 Fe at 1.86 Å, 1 Li at 2.00 Å
O ×1 at 0.3367 0.8049 0.1078; neighbours 1 Si at 1.62 Å, 1 Fe at 1.91 Å, 2 Li at 2.06–2.17 Å
O ×1 at 0.3229 0.2915 0.3933; neighbours 1 Si at 1.62 Å, 1 Fe at 1.90 Å, 2 Li at 2.08–2.15 Å
Volume 422.7 Å³ per formula unit, formation energy -8012 kJ/mol

### Mg6CdGa
Space group Amm2 (No. 38), 16 atoms in the conventional cell
Cell: a = 5.000 Å, b = 6.396 Å, c = 10.591 Å
Mg ×4 at 0.0000 0.7500 0.0858; neighbours 2 Ga at 3.07–3.11 Å, 2 Cd at 3.09 Å, 8 Mg at 3.09–3.20 Å
Mg ×4 at 0.5000 0.7477 0.9133; neighbours 8 Mg at 3.05–3.23 Å, 2 Ga at 3.08 Å, 2 Cd at 3.09 Å
Mg ×2 at 0.5000 0.5000 0.1666; neighbours 10 Mg at 3.07–3.20 Å, 2 Cd at 3.07 Å
Mg ×2 at 0.5000 0.5000 0.6667; neighbours 10 Mg at 3.05–3.20 Å, 2 Ga at 3.06 Å
Cd ×2 at 0.0000 0.5000 0.3351; neighbours 10 Mg at 3.07–3.10 Å, 2 Ga at 3.20 Å
Ga ×2 at 0.0000 0.5000 0.8334; neighbours 10 Mg at 3.06–3.11 Å, 2 Cd at 3.20 Å
Volume 169.3 Å³ per formula unit, formation energy -32 kJ/mol

### Li3Mn2C2P2O14
Space group P1 (No. 1), 23 atoms in the conventional cell
Cell: a = 4.956 Å, b = 6.071 Å, c = 8.491 Å, α = 97.28 °, β = 94.96 °, γ = 93.92 °
Li ×1 at 0.7391 0.5492 0.2430; neighbours 4 O at 1.81–2.07 Å
Li ×1 at 0.1966 0.5307 0.8226; neighbours 4 O at 1.93–2.05 Å
Li ×1 at 0.3605 0.0047 0.7791; neighbours 4 O at 1.96–2.05 Å
Mn ×1 at 0.1860 0.2278 0.3301; neighbours 6 O at 1.87–1.94 Å, 1 C at 2.34 Å
Mn ×1 at 0.7925 0.7611 0.6480; neighbours 6 O at 1.92–2.21 Å
P ×1 at 0.2805 0.7553 0.4200; neighbours 4 O at 1.52–1.55 Å
P ×1 at 0.7189 0.2431 0.5630; neighbours 4 O at 1.53–1.54 Å
C ×1 at 0.2557 0.2542 0.0642; neighbours 3 O at 1.24–1.31 Å, 1 Mn at 2.34 Å
C ×1 at 0.7384 0.7381 0.9339; neighbours 3 O at 1.22–1.33 Å
O ×1 at 0.0239 0.2007 0.1154; neighbours 1 C at 1.30 Å, 1 Mn at 1.91 Å
O ×1 at 0.7488 0.6970 0.0709; neighbours 1 C at 1.22 Å, 1 Li at 1.81 Å
O ×1 at 0.4473 0.2900 0.1835; neighbours 1 C at 1.31 Å, 1 Mn at 1.92 Å, 1 Li at 2.05 Å
O ×1 at 0.2488 0.9265 0.3023; neighbours 1 P at 1.54 Å, 1 Mn at 1.87 Å
O ×1 at 0.1127 0.5384 0.3420; neighbours 1 P at 1.55 Å, 1 Mn at 1.94 Å, 1 Li at 1.97 Å
O ×1 at 0.8545 0.1647 0.4135; neighbours 1 P at 1.53 Å, 1 Mn at 1.88 Å
O ×1 at 0.5828 0.7062 0.4424; neighbours 1 P at 1.55 Å, 1 Mn at 1.93 Å, 1 Li at 2.07 Å
O ×1 at 0.4207 0.2880 0.5194; neighbours 1 P at 1.54 Å, 1 Mn at 1.88 Å
O ×1 at 0.1798 0.8358 0.5794; neighbours 1 P at 1.52 Å, 1 Li at 1.97 Å, 1 Mn at 2.09 Å
O ×1 at 0.7147 0.0686 0.6782; neighbours 1 P at 1.53 Å, 1 Mn at 1.92 Å, 1 Li at 2.05 Å
O ×1 at 0.8723 0.4553 0.6524; neighbours 1 P at 1.53 Å, 1 Mn at 1.93 Å, 1 Li at 2.05 Å
O ×1 at 0.5183 0.7320 0.8369; neighbours 1 C at 1.30 Å, 2 Li at 1.93–1.98 Å, 1 Mn at 2.21 Å
O ×1 at 0.2924 0.2698 0.9236; neighbours 1 C at 1.24 Å, 2 Li at 1.96 Å
O ×1 at 0.9606 0.7889 0.8634; neighbours 1 C at 1.33 Å, 1 Mn at 1.92 Å, 1 Li at 2.03 Å
Volume 251.6 Å³ per formula unit, formation energy -4738 kJ/mol